Crystal structures (computed, ±0.03 eV per atom)

Ag2CaO4
Space group P1 (No. 1), 42 atoms in the conventional cell
Cell: a = 5.817 Å, b = 6.831 Å, c = 14.973 Å, α = 92.72 °, β = 96.10 °, γ = 106.59 °
Ca ×1 at 0.3402 0.6753 0.0623
Ca ×1 at 0.0019 0.3722 0.3736
Ca ×1 at 0.9992 0.9942 0.9996
Ca ×1 at 0.6608 0.0621 0.7131
Ca ×1 at 0.3341 0.9277 0.2862
Ca ×1 at 0.9902 0.6430 0.6241
Ag ×1 at 0.3476 0.2932 0.1606
Ag ×1 at 0.8386 0.7974 0.1707
Ag ×1 at 0.0084 0.0038 0.4994
Ag ×1 at 0.8421 0.2916 0.1587
Ag ×1 at 0.6697 0.6454 0.3347
Ag ×1 at 0.4960 0.5057 0.4992
Ag ×1 at 0.6425 0.6834 0.8376
Ag ×1 at 0.5085 0.0036 0.4998
Ag ×1 at 0.1467 0.6955 0.8393
Ag ×1 at 0.3193 0.3532 0.6614
Ag ×1 at 0.1712 0.2189 0.8327
Ag ×1 at 0.6804 0.3061 0.9528
O ×1 at 0.0879 0.3380 0.0717
O ×1 at 0.0911 0.2158 0.2425
O ×1 at 0.1576 0.8841 0.1272
O ×1 at 0.6890 0.9253 0.0754
O ×1 at 0.9666 0.6655 0.2770
O ×1 at 0.7511 0.0587 0.4124
O ×1 at 0.5178 0.7068 0.2186
O ×1 at 0.6062 0.4067 0.0783
O ×1 at 0.8137 0.5758 0.4518
O ×1 at 0.7526 0.9136 0.5805
O ×1 at 0.6055 0.2429 0.2478
O ×1 at 0.3727 0.6267 0.3926
O ×1 at 0.6211 0.3843 0.6053
O ×1 at 0.3921 0.7530 0.7526
O ×1 at 0.1769 0.4349 0.5463
O ×1 at 0.2656 0.0940 0.4194
O ×1 at 0.3800 0.5915 0.9140
O ×1 at 0.4728 0.2857 0.7751
O ×1 at 0.2645 0.9466 0.5870
O ×1 at 0.0266 0.3279 0.7246
O ×1 at 0.3469 0.0940 0.9285
O ×1 at 0.9043 0.7902 0.7612
O ×1 at 0.8359 0.1314 0.8738
O ×1 at 0.9040 0.6332 0.9294
Volume 94.2 Å³ per formula unit, formation energy -6.26 eV per formula unit

Ag2Ca2O5
Space group Pbam (No. 55), 18 atoms in the conventional cell
Cell: a = 5.800 Å, b = 10.158 Å, c = 3.869 Å
Ca ×4 at 0.6428 0.8520 0.0000
Ag ×4 at 0.6878 0.5935 0.5000
O ×2 at 0.0000 0.5000 0.5000
O ×4 at 0.6004 0.3064 0.5000
O ×4 at 0.7656 0.1154 0.0000
Volume 114.0 Å³ per formula unit, formation energy -12.30 eV per formula unit

---

Crystal structures (±5 kJ/mol per atom)

Ca2AgTl
Space group P4/mmm (No. 123), 4 atoms in the conventional cell
Cell: a = 5.357 Å, c = 3.681 Å
Ca ×2 at 0.0000 0.5000 0.5000; neighbours 4 Ag at 3.25 Å, 4 Tl at 3.25 Å, 6 Ca at 3.68–3.79 Å
Tl ×1 at 0.0000 0.0000 0.0000; neighbours 8 Ca at 3.25 Å
Ag ×1 at 0.5000 0.5000 0.0000; neighbours 8 Ca at 3.25 Å
Volume 105.6 Å³ per formula unit, formation energy -142 kJ/mol

CaYAg2
Space group P4/mmm (No. 123), 4 atoms in the conventional cell
Cell: a = 5.177 Å, c = 3.566 Å
Ca ×1 at 0.5000 0.5000 0.0000; neighbours 8 Ag at 3.14 Å, 2 Ca at 3.57 Å, 4 Y at 3.66 Å
Y ×1 at 0.0000 0.0000 0.0000; neighbours 8 Ag at 3.14 Å, 2 Y at 3.57 Å, 4 Ca at 3.66 Å
Ag ×2 at 0.0000 0.5000 0.5000; neighbours 4 Ca at 3.14 Å, 4 Y at 3.14 Å, 2 Ag at 3.57 Å
Volume 95.6 Å³ per formula unit, formation energy -94 kJ/mol

Ca2AgZn3
Space group Cm (No. 8), 12 atoms in the conventional cell
Cell: a = 10.576 Å, b = 4.600 Å, c = 7.345 Å, β = 133.52 °
Ca ×2 at 0.4495 0.0000 0.6975; neighbours 9 Zn at 3.14–3.35 Å, 3 Ag at 3.31–3.33 Å, 4 Ca at 3.73–3.83 Å
Ca ×2 at 0.5501 0.0000 0.2999; neighbours 3 Ag at 3.15 Å, 9 Zn at 3.15–3.38 Å, 4 Ca at 3.73–3.83 Å
Zn ×2 at 0.6698 0.5000 0.7327; neighbours 3 Zn at 2.62–2.77 Å, 1 Ag at 2.70 Å, 6 Ca at 3.14–3.38 Å
Zn ×2 at 0.1586 0.0000 0.0983; neighbours 2 Zn at 2.63–2.77 Å, 2 Ag at 2.68 Å, 6 Ca at 3.14–3.34 Å
Zn ×2 at 0.8335 0.0000 0.8913; neighbours 3 Zn at 2.62 Å, 1 Ag at 2.83 Å, 6 Ca at 3.15–3.35 Å
Ag ×2 at 0.3381 0.5000 0.2804; neighbours 4 Zn at 2.68–2.83 Å, 6 Ca at 3.15–3.33 Å
Volume 129.6 Å³ per formula unit, formation energy -145 kJ/mol

Ca4Ag3Zn
Space group Pmm2 (No. 25), 8 atoms in the conventional cell
Cell: a = 4.110 Å, b = 4.556 Å, c = 11.359 Å
Ca ×1 at 0.5000 0.5000 0.1431; neighbours 6 Ag at 3.17–3.21 Å, 1 Zn at 3.28 Å, 8 Ca at 3.91–4.11 Å
Ca ×1 at 0.0000 0.5000 0.6446; neighbours 2 Zn at 3.17 Å, 5 Ag at 3.19 Å, 8 Ca at 3.90–4.11 Å
Ca ×1 at 0.0000 0.0000 0.3560; neighbours 3 Ag at 3.16–3.20 Å, 4 Zn at 3.19 Å, 8 Ca at 3.91–4.11 Å
Ca ×1 at 0.5000 0.0000 0.8570; neighbours 7 Ag at 3.17–3.29 Å, 8 Ca at 3.90–4.11 Å
Zn ×1 at 0.5000 0.5000 0.4318; neighbours 2 Ag at 2.75 Å, 7 Ca at 3.17–3.28 Å
Ag ×1 at 0.0000 0.5000 0.9257; neighbours 2 Ag at 2.84 Å, 7 Ca at 3.17–3.21 Å
Ag ×1 at 0.0000 0.0000 0.0745; neighbours 2 Ag at 2.84 Å, 7 Ca at 3.17–3.21 Å
Ag ×1 at 0.5000 0.0000 0.5674; neighbours 2 Zn at 2.75 Å, 7 Ca at 3.16–3.29 Å
Volume 212.7 Å³ per formula unit, formation energy -182 kJ/mol

---

Polymorphs of CaAgP (±0.5 kcal/mol)

a) P-6m2, 63.3 Å³ per formula unit, relative energy 7.7 kcal/mol; a = 4.262 Å, c = 4.022 Å
   Ca (0.333, 0.667, 0.500): 6 P at 3.18 Å, 6 Ag at 3.18 Å, 8 Ca at 4.02–4.26 Å
   Ag (0.667, 0.333, 0.000): 3 P at 2.46 Å, 6 Ca at 3.18 Å
   P (0.000, 0.000, 0.000): 3 Ag at 2.46 Å, 6 Ca at 3.18 Å

b) P-62m, 58.9 Å³ per formula unit, relative energy 0.0 kcal/mol; a = 7.009 Å, c = 4.151 Å
   Ca (0.588, 0.000, 0.000): 5 P at 2.89–2.96 Å, 6 Ag at 3.15–3.27 Å, 6 Ca at 3.66–4.15 Å
   Ag (0.251, 0.000, 0.500): 4 P at 2.67–2.72 Å, 2 Ag at 3.05 Å, 6 Ca at 3.15–3.27 Å
   P (0.000, 0.000, 0.000): 6 Ag at 2.72 Å, 3 Ca at 2.89 Å
   P (0.333, 0.667, 0.500): 3 Ag at 2.67 Å, 6 Ca at 2.96 Å

---

Polymorphs of AgCaF5 (±1.1 kcal/mol)

a) P-1, 96.1 Å³ per formula unit, energy above the lowest 0.0 kcal/mol; a = 4.662 Å, b = 5.364 Å, c = 7.991 Å, α = 84.7 °, β = 75.2 °, γ = 86.4 °
   Ca: 7 F at 2.18–2.68 Å
   Ag: 4 to 6 F at 1.90–2.55 Å
   F: 1 Ag at 1.90–2.55 Å, 1 to 2 Ca at 2.18–2.68 Å

b) P-1, 106.0 Å³ per formula unit, energy above the lowest 6.5 kcal/mol; a = 5.342 Å, b = 7.957 Å, c = 10.523 Å, α = 94.5 °, β = 92.4 °, γ = 107.6 °
   Ca: 6 to 7 F at 2.16–2.69 Å
   Ag: 6 F at 1.89–2.47 Å
   F: 1 to 2 Ag at 1.89–2.47 Å, 1 to 2 Ca at 2.16–2.69 Å

c) P-1, 112.0 Å³ per formula unit, energy above the lowest 6.5 kcal/mol; a = 5.587 Å, b = 5.827 Å, c = 7.890 Å, α = 107.4 °, β = 95.7 °, γ = 110.3 °
   Ca: 7 F at 2.16–2.86 Å
   Ag: 6 F at 1.89–2.42 Å
   F: 1 to 2 Ag at 1.89–2.42 Å, 1 to 2 Ca at 2.16–2.86 Å